Mixtures of solids and their lowest-energy products at 0 K (calculated, machine-learned potential)

DyBr3 + ZnBr2: no products of lower energy found

4 CeSe2 + W → 2 Ce2Se3 + WSe2
Formation energies (eV): CeSe2 -5.89476; W 0.00000; Ce2Se3 -11.24870; WSe2 -1.90677.
ΔE = 2×(-11.24870) + 1×(-1.90677) − 4×(-5.89476) − 1×(0.00000) ≈ -0.83 ± 0.5 eV

XeF6 + LiF: no products of lower energy found

LiBr + W: no products of lower energy found
3 As2O3 + 3 Au2O3 ⟶ 4 Au + 2 As2O5 + 2 AuAsO4   -7.49 ± 0.6 eV
SbCl5 + 2 Ag ⟶ 2 AgCl + SbCl3   -1.83 ± 0.16 eV
ZnSe + Tb2Se3: no products of lower energy found
CrN + GdN: no products of lower energy found
NiO + Ce2O3 ⟶ Ni + 2 CeO2   -1.65 ± 0.14 eV

TiI4 + SbI3: no products of lower energy found
2 SnSe + 6 Ni -> Ni3Se2 + Ni3Sn2   -37 ± 9 kcal/mol
AlCl3 + MnCl2: no products of lower energy found
Bi2Se3 + Al2Se3: no products of lower energy found
EuCl3 + 2 KCl -> K2EuCl5   -11 ± 1.3 kcal/mol
3 HgTe + 2 Ho -> 3 Hg + Ho2Te3   -162 ± 7 kcal/mol
Tc2O7 + CaO: no products of lower energy found
RuSe2 + Pr2Se3: no products of lower energy found